## Crystal structure (computed, ±3 kJ/mol per atom)

LiCu6OF11
Space group P1 (No. 1), 19 atoms in the conventional cell
Cell: a = 4.620 Å, b = 5.424 Å, c = 8.516 Å, α = 87.45 °, β = 89.86 °, γ = 86.23 °
Li ×1 at 0.2214 0.0631 0.7383; neighbours 5 F at 1.78–2.37 Å
Cu ×1 at 0.9802 0.9887 0.0256; neighbours 5 F at 1.83–2.19 Å
Cu ×1 at 0.4240 0.4818 0.0427; neighbours 1 O at 1.89 Å, 4 F at 1.89–2.26 Å
Cu ×1 at 0.0068 0.3426 0.3117; neighbours 1 O at 1.84 Å, 4 F at 1.89–2.20 Å
Cu ×1 at 0.4787 0.8041 0.3324; neighbours 1 O at 1.86 Å, 5 F at 1.91–2.31 Å
Cu ×1 at 0.6635 0.2628 0.5923; neighbours 5 F at 1.87–2.11 Å
Cu ×1 at 0.0135 0.6539 0.6751; neighbours 5 F at 1.85–2.25 Å
O ×1 at 0.2802 0.5556 0.2445; neighbours 3 Cu at 1.84–1.89 Å
F ×1 at 0.7597 0.2780 0.0984; neighbours 3 Cu at 1.89–2.20 Å
F ×1 at 0.2138 0.0568 0.2417; neighbours 3 Cu at 1.89–2.19 Å
F ×1 at 0.7066 0.7881 0.1054; neighbours 3 Cu at 1.83–2.26 Å
F ×1 at 0.7129 0.0882 0.4084; neighbours 3 Cu at 1.87–2.14 Å
F ×1 at 0.7636 0.5607 0.4435; neighbours 3 Cu at 1.96–2.08 Å
F ×1 at 0.2121 0.3448 0.6052; neighbours 1 Li at 1.86 Å, 2 Cu at 1.97–2.11 Å
F ×1 at 0.2982 0.8388 0.5842; neighbours 1 Li at 1.85 Å, 2 Cu at 1.85–2.31 Å
F ×1 at 0.7093 0.4709 0.7591; neighbours 2 Cu at 1.87–1.89 Å
F ×1 at 0.2487 0.1965 0.9244; neighbours 1 Li at 1.78 Å, 2 Cu at 1.91–2.09 Å
F ×1 at 0.8177 0.9811 0.7241; neighbours 1 Li at 1.95 Å, 2 Cu at 1.95–2.00 Å
F ×1 at 0.1835 0.7187 0.9167; neighbours 3 Cu at 1.93–2.25 Å, 1 Li at 2.37 Å
Volume 212.7 Å³ per formula unit, formation energy −3253 kJ/mol